# Relaxed crystal structure (computed, ±0.05 eV per atom)

Sm2Co7
Space group P6_3/mmc (No. 194), 36 atoms in the conventional cell
Cell: a = 5.012 Å, c = 24.160 Å
Sm ×4 at 0.6667 0.3333 0.5271; neighbours 12 Co at 2.90–3.12 Å, 4 Sm at 3.18–3.51 Å
Sm ×4 at 0.6667 0.3333 0.6724; neighbours 18 Co at 2.90–3.24 Å, 2 Sm at 3.51–3.75 Å
Co ×2 at 0.0000 0.0000 0.5000; neighbours 6 Co at 2.55 Å, 6 Sm at 2.97 Å
Co ×4 at 0.0000 0.0000 0.6684; neighbours 9 Co at 2.43–2.89 Å, 3 Sm at 2.90 Å
Co ×4 at 0.6667 0.3333 0.3319; neighbours 9 Co at 2.44–2.89 Å, 3 Sm at 2.90 Å
Co ×6 at 0.6666 0.8333 0.7500; neighbours 8 Co at 2.45–2.51 Å, 4 Sm at 3.13 Å
Co ×12 at 0.6680 0.8340 0.5872; neighbours 7 Co at 2.43–2.55 Å, 5 Sm at 2.90–3.24 Å
Volume 131.4 Å³ per formula unit, formation energy -0.99 eV per formula unit
Same arrangement of atoms: Tb2Ni7, Nd2Co7, Sc2Ni7, La2Rh7

---

# Relaxed crystal structure (±0.03 eV per atom)

Li2Ni3MnO8
Space group C2/m (No. 12), 28 atoms in the conventional cell
Cell: a = 9.796 Å, b = 5.662 Å, c = 5.771 Å, β = 124.48 °
Li ×2 at 0.0000 0.5000 0.5000; neighbours 6 O at 2.05–2.07 Å
Li ×2 at 0.5000 0.5000 0.5000; neighbours 6 O at 2.12–2.15 Å
Mn ×2 at 0.0000 0.5000 0.0000; neighbours 6 O at 1.91–1.93 Å
Ni ×2 at 0.0000 0.0000 0.0000; neighbours 6 O at 1.99–2.01 Å
Ni ×4 at 0.2500 0.7500 0.0000; neighbours 6 O at 1.87–1.89 Å
O ×4 at 0.2539 0.5000 0.7924; neighbours 3 Ni at 1.87–1.99 Å, 1 Li at 2.07 Å
O ×4 at 0.2610 0.0000 0.7945; neighbours 2 Ni at 1.89 Å, 1 Mn at 1.93 Å, 1 Li at 2.12 Å
O ×8 at 0.0188 0.2631 0.7849; neighbours 2 Ni at 1.87–2.01 Å, 1 Mn at 1.91 Å, 2 Li at 2.05–2.15 Å
Volume 131.9 Å³ per formula unit, formation energy -20.61 eV per formula unit